## Crystal structures (calculated, from a machine-learned potential, ±1.2 kcal/mol per atom)

### NaBiS2
Space group Fdd2 (No. 43), 32 atoms in the conventional cell
Cell: a = 8.073 Å, b = 11.536 Å, c = 8.106 Å
Na ×8 at 0.2500 0.7500 0.9972
Bi ×8 at 0.5000 0.5000 0.7291
S ×16 at 0.9868 0.2558 0.2619
Volume 94.4 Å³ per formula unit, formation energy -71 kcal/mol

### K2Mg3Zn2Si12O30
Space group C2 (No. 5), 196 atoms in the conventional cell
Cell: a = 17.681 Å, b = 10.213 Å, c = 14.040 Å, β = 90.04 °
K ×2 at 0.0000 0.0007 0.5000
K ×2 at 0.0000 0.0004 0.0000
K ×4 at 0.8337 0.5003 0.2502
Mg ×4 at 0.8336 0.4994 0.5041
Mg ×4 at 0.8334 0.5001 0.9960
Mg ×4 at 0.7537 0.7533 0.4997
Zn ×2 at 0.0000 0.4964 0.5000
Zn ×4 at 0.2510 0.2511 0.0001
Zn ×2 at 0.0000 0.4974 0.0000
Si ×4 at 0.1190 0.2309 0.3632
Si ×4 at 0.3245 0.5623 0.3635
Si ×4 at 0.0564 0.7073 0.3630
Si ×4 at 0.1187 0.2307 0.1370
Si ×4 at 0.3252 0.5626 0.1372
Si ×4 at 0.0561 0.7070 0.1367
Si ×4 at 0.8830 0.7726 0.1359
Si ×4 at 0.6725 0.4383 0.1358
Si ×4 at 0.9447 0.2895 0.1364
Si ×4 at 0.8833 0.7721 0.3636
Si ×4 at 0.6732 0.4387 0.3633
Si ×4 at 0.9448 0.2884 0.3639
O ×4 at 0.0304 0.2477 0.3916
O ×4 at 0.3585 0.4196 0.3927
O ×4 at 0.1112 0.8288 0.3924
O ×4 at 0.0301 0.2477 0.1086
O ×4 at 0.3609 0.4214 0.1082
O ×4 at 0.1090 0.8310 0.1079
O ×4 at 0.9713 0.7563 0.1081
O ×4 at 0.6365 0.5789 0.1083
O ×4 at 0.8922 0.1653 0.1089
O ×4 at 0.9720 0.7600 0.3910
O ×4 at 0.6362 0.5784 0.3910
O ×4 at 0.8928 0.1633 0.3912
O ×4 at 0.1285 0.2486 0.2500
O ×4 at 0.3113 0.5673 0.2502
O ×4 at 0.0602 0.6844 0.2499
O ×4 at 0.8750 0.7508 0.2498
O ×4 at 0.6877 0.4365 0.2495
O ×4 at 0.9379 0.3130 0.2502
O ×4 at 0.1726 0.3243 0.4225
O ×4 at 0.2511 0.5968 0.4227
O ×4 at 0.0765 0.5793 0.4217
O ×4 at 0.1715 0.3261 0.0780
O ×4 at 0.2510 0.5946 0.0782
O ×4 at 0.0772 0.5795 0.0781
O ×4 at 0.8295 0.6715 0.0818
O ×4 at 0.7496 0.4087 0.0815
O ×4 at 0.9210 0.4200 0.0820
O ×4 at 0.8307 0.6709 0.4182
O ×4 at 0.7500 0.4090 0.4179
O ×4 at 0.9209 0.4185 0.4187
Volume 633.8 Å³ per formula unit, formation energy -3455 kcal/mol

### LiSr4Cu3Mn2S4O4
Space group P1 (No. 1), 18 atoms in the conventional cell
Cell: a = 5.749 Å, b = 5.961 Å, c = 8.905 Å, α = 106.61 °, β = 90.16 °, γ = 92.03 °
Sr ×1 at 0.9713 0.6958 0.2132
Sr ×1 at 0.5244 0.0908 0.1846
Sr ×1 at 0.4816 0.8664 0.7911
Sr ×1 at 0.0046 0.3835 0.8065
Li ×1 at 0.0608 0.2695 0.1429
Mn ×1 at 0.5020 0.4845 0.9987
Mn ×1 at 0.9981 0.9398 0.9370
Cu ×1 at 0.7172 0.0192 0.5073
Cu ×1 at 0.2632 0.0209 0.5067
Cu ×1 at 0.7256 0.5004 0.5000
S ×1 at 0.9812 0.8331 0.6495
S ×1 at 0.5078 0.3253 0.6727
S ×1 at 0.4867 0.6892 0.3515
S ×1 at 0.9980 0.2000 0.3748
O ×1 at 0.7971 0.2909 0.0342
O ×1 at 0.2279 0.7114 0.9902
O ×1 at 0.7276 0.7705 0.9998
O ×1 at 0.2750 0.1942 0.9893
Volume 292.3 Å³ per formula unit, formation energy -747 kcal/mol

### K3RhF6
Space group R-3m (No. 166), 30 atoms in the conventional cell
Cell: a = 10.291 Å, c = 8.373 Å
K ×9 at 0.8333 0.6667 0.1667
Rh ×3 at 0.3333 0.6667 0.6667
F ×18 at 0.4791 0.2396 0.4594
Volume 255.9 Å³ per formula unit, formation energy -572 kcal/mol

### Ce3Pt4
Space group R-3 (No. 148), 42 atoms in the conventional cell
Cell: a = 13.582 Å, c = 5.718 Å
Ce ×18 at 0.1666 0.4566 0.4274
Pt ×3 at 0.6667 0.3333 0.3333
Pt ×3 at 0.3333 0.6667 0.1667
Pt ×18 at 0.0558 0.7797 0.7230
Volume 152.2 Å³ per formula unit, formation energy -179 kcal/mol

### Tl4HgBr6
Space group P4/mnc (No. 128), 22 atoms in the conventional cell
Cell: a = 8.792 Å, c = 8.692 Å
Tl ×8 at 0.8532 0.3532 0.7500
Hg ×2 at 0.5000 0.5000 0.0000
Br ×8 at 0.8574 0.6804 0.5000
Br ×4 at 0.0000 0.0000 0.7891
Volume 335.9 Å³ per formula unit, formation energy -202 kcal/mol